# Relaxed crystal structures (computed, ±0.7 kcal/mol per atom)

Rb3VO8
Space group Pbca (No. 61), 96 atoms in the conventional cell
Cell: a = 7.005 Å, b = 17.256 Å, c = 15.801 Å
Rb ×8 at 0.6484 0.0027 0.8064; neighbours 7 O at 2.82–3.15 Å
Rb ×8 at 0.9218 0.7318 0.7892; neighbours 9 O at 2.65–3.69 Å
Rb ×8 at 0.2761 0.5917 0.9652; neighbours 10 O at 2.83–3.39 Å
V ×8 at 0.1517 0.8893 0.8796; neighbours 5 O at 1.66–2.66 Å
O ×8 at 0.0322 0.9735 0.8751; neighbours 1 V at 1.68 Å, 4 Rb at 2.83–3.29 Å
O ×8 at 0.2121 0.8588 0.7827; neighbours 1 V at 1.67 Å, 3 Rb at 2.87–2.99 Å
O ×8 at 0.3991 0.9101 0.9376; neighbours 1 O at 1.33 Å, 1 V at 1.99 Å, 3 Rb at 3.05–3.39 Å
O ×8 at 0.0258 0.8216 0.9294; neighbours 1 V at 1.66 Å, 2 Rb at 2.80–2.84 Å
O ×8 at 0.1724 0.6166 0.7933; neighbours 5 Rb at 2.65–2.99 Å
O ×8 at 0.8489 0.5709 0.9835; neighbours 1 O at 1.33 Å, 1 V at 2.66 Å, 3 Rb at 3.03–3.05 Å
O ×8 at 0.1231 0.7337 0.0764; neighbours 1 O at 1.20 Å, 3 Rb at 3.04–3.69 Å
O ×8 at 0.4686 0.7424 0.9033; neighbours 1 O at 1.20 Å, 3 Rb at 3.06–3.66 Å
Volume 238.8 Å³ per formula unit, formation energy -365 kcal/mol

Rb4WO5
Space group P-1 (No. 2), 60 atoms in the conventional cell
Cell: a = 6.469 Å, b = 10.553 Å, c = 17.524 Å, α = 94.58 °, β = 92.14 °, γ = 96.36 °
Rb ×2 at 0.0072 0.5110 0.1792; neighbours 5 O at 2.66–2.89 Å
Rb ×2 at 0.5409 0.2023 0.5033; neighbours 5 O at 2.68–3.00 Å
Rb ×2 at 0.0758 0.6880 0.0037; neighbours 6 O at 2.71–3.72 Å
Rb ×2 at 0.0711 0.8538 0.2202; neighbours 7 O at 2.86–3.62 Å
Rb ×2 at 0.5530 0.0021 0.3201; neighbours 6 O at 2.71–3.20 Å
Rb ×2 at 0.2299 0.0375 0.0579; neighbours 6 O at 2.69–2.96 Å
Rb ×2 at 0.4378 0.4075 0.0943; neighbours 6 O at 2.72–3.10 Å
Rb ×2 at 0.7192 0.3853 0.3433; neighbours 6 O at 2.80–3.28 Å
Rb ×2 at 0.2400 0.4540 0.4279; neighbours 7 O at 2.75–3.35 Å
Rb ×2 at 0.7303 0.0950 0.1453; neighbours 7 O at 2.74–3.76 Å
Rb ×2 at 0.0533 0.0805 0.4173; neighbours 6 O at 2.68–3.09 Å
Rb ×2 at 0.4481 0.6636 0.2905; neighbours 8 O at 2.78–3.44 Å
W ×2 at 0.0631 0.2755 0.5933; neighbours 5 O at 1.84–1.92 Å
W ×2 at 0.5990 0.7569 0.0974; neighbours 5 O at 1.84–1.92 Å
W ×2 at 0.2149 0.2327 0.2487; neighbours 5 O at 1.83–1.93 Å
O ×2 at 0.0666 0.6835 0.4949; neighbours 1 W at 1.84 Å, 5 Rb at 2.69–3.28 Å
O ×2 at 0.1483 0.1407 0.9238; neighbours 1 W at 1.92 Å, 5 Rb at 2.71–2.96 Å
O ×2 at 0.3493 0.2179 0.3463; neighbours 1 W at 1.91 Å, 5 Rb at 2.68–3.00 Å
O ×2 at 0.2124 0.1358 0.5863; neighbours 1 W at 1.85 Å, 5 Rb at 2.68–3.44 Å
O ×2 at 0.0922 0.2575 0.1500; neighbours 1 W at 1.93 Å, 5 Rb at 2.74–2.99 Å
O ×2 at 0.3409 0.0991 0.2066; neighbours 1 W at 1.83 Å, 4 Rb at 2.69–2.99 Å
O ×2 at 0.3496 0.6593 0.1234; neighbours 1 W at 1.91 Å, 5 Rb at 2.75–3.29 Å
O ×2 at 0.3793 0.1598 0.8057; neighbours 1 W at 1.84 Å, 5 Rb at 2.76–3.62 Å
O ×2 at 0.4624 0.8189 0.0164; neighbours 1 W at 1.85 Å, 6 Rb at 2.71–3.76 Å
O ×2 at 0.1779 0.8341 0.3828; neighbours 1 W at 1.92 Å, 5 Rb at 2.73–3.13 Å
O ×2 at 0.3128 0.3811 0.5729; neighbours 1 W at 1.92 Å, 5 Rb at 2.75–3.21 Å
O ×2 at 0.7238 0.6098 0.0754; neighbours 1 W at 1.85 Å, 5 Rb at 2.72–3.72 Å
O ×2 at 0.9556 0.1895 0.2853; neighbours 1 W at 1.84 Å, 4 Rb at 2.75–3.20 Å
O ×2 at 0.0399 0.3767 0.6825; neighbours 1 W at 1.84 Å, 6 Rb at 2.66–3.41 Å
O ×2 at 0.3419 0.3998 0.2533; neighbours 1 W at 1.86 Å, 5 Rb at 2.81–3.17 Å
Volume 197.3 Å³ per formula unit, formation energy -479 kcal/mol

Rb2WO4
Space group C2/m (No. 12), 28 atoms in the conventional cell
Cell: a = 12.762 Å, b = 6.204 Å, c = 7.823 Å, β = 115.82 °
Rb ×4 at 0.1547 0.0000 0.2449; neighbours 8 O at 2.80–3.28 Å
Rb ×4 at 0.0109 0.5000 0.7373; neighbours 8 O at 2.83–3.27 Å
W ×4 at 0.3251 0.5000 0.2771; neighbours 4 O at 1.78 Å
O ×8 at 0.3578 0.2661 0.4227; neighbours 1 W at 1.78 Å, 4 Rb at 2.87–3.04 Å
O ×4 at 0.3275 0.0000 0.8745; neighbours 1 W at 1.79 Å, 4 Rb at 2.83–3.28 Å
O ×4 at 0.4097 0.5000 0.1460; neighbours 1 W at 1.78 Å, 4 Rb at 2.80–3.27 Å
Volume 139.4 Å³ per formula unit, formation energy -376 kcal/mol

Rb2W3O12
Space group C2 (No. 5), 34 atoms in the conventional cell
Cell: a = 12.847 Å, b = 6.814 Å, c = 7.897 Å, β = 127.55 °
Rb ×4 at 0.3686 0.9987 0.0674; neighbours 10 O at 2.81–3.63 Å
W ×2 at 0.5000 0.5042 0.0000; neighbours 6 O at 1.80–2.16 Å
W ×4 at 0.2300 0.7570 0.5301; neighbours 5 O at 1.71–1.98 Å
O ×4 at 0.2392 0.0315 0.5789; neighbours 2 W at 1.90–1.92 Å, 1 Rb at 3.14 Å
O ×4 at 0.3814 0.5686 0.0416; neighbours 1 W at 1.80 Å, 2 Rb at 2.81–2.95 Å
O ×4 at 0.6033 0.7383 0.2313; neighbours 2 W at 1.80–2.16 Å, 2 Rb at 3.03–3.14 Å
O ×4 at 0.1378 0.6634 0.6003; neighbours 1 W at 1.71 Å, 2 Rb at 2.90–3.63 Å
O ×2 at 0.0000 0.2564 0.5000; neighbours 1 O at 1.21 Å, 2 Rb at 3.20 Å
O ×4 at 0.6020 0.3225 0.2235; neighbours 2 W at 1.88–1.98 Å, 2 Rb at 3.30–3.37 Å
O ×2 at 0.5000 0.5794 0.5000; neighbours 1 O at 1.21 Å
Volume 274.0 Å³ per formula unit, formation energy -752 kcal/mol

Rb5W18O54
Space group P-31m (No. 162), 77 atoms in the conventional cell
Cell: a = 7.399 Å, c = 22.651 Å
Rb ×1 at 0.0000 0.0000 0.5000; neighbours 18 O at 3.29–3.70 Å
Rb ×2 at 0.0000 0.0000 0.1444; neighbours 18 O at 3.03–3.74 Å
Rb ×2 at 0.0000 0.0000 0.3263; neighbours 18 O at 3.19–3.70 Å
W ×6 at 0.0000 0.5242 0.9172; neighbours 6 O at 1.82–2.02 Å
W ×6 at 0.0000 0.5244 0.5835; neighbours 6 O at 1.82–2.02 Å
W ×6 at 0.0000 0.5249 0.2496; neighbours 6 O at 1.82–2.03 Å
O ×6 at 0.0000 0.5001 0.6665; neighbours 2 W at 1.89–1.91 Å, 2 Rb at 3.70 Å
O ×3 at 0.0000 0.5000 0.0000; neighbours 2 W at 1.88 Å
O ×6 at 0.0000 0.5001 0.1672; neighbours 2 W at 1.87–1.92 Å, 2 Rb at 3.73 Å
O ×3 at 0.0000 0.5000 0.5000; neighbours 2 W at 1.90 Å, 2 Rb at 3.70 Å
O ×12 at 0.2076 0.7848 0.0840; neighbours 2 W at 1.82–2.02 Å, 1 Rb at 3.03 Å
O ×12 at 0.2061 0.7858 0.7495; neighbours 2 W at 1.82–2.03 Å, 2 Rb at 3.19–3.61 Å
O ×12 at 0.2059 0.7859 0.4168; neighbours 2 W at 1.82–2.02 Å, 2 Rb at 3.29–3.38 Å
Volume 1073.8 Å³ per formula unit, formation energy -4026 kcal/mol

Rb2W2O7
Space group P2_1/c (No. 14), 22 atoms in the conventional cell
Cell: a = 3.954 Å, b = 13.975 Å, c = 6.021 Å, β = 90.47 °
Rb ×4 at 0.5123 0.8284 0.3304; neighbours 11 O at 2.76–3.71 Å
W ×4 at 0.9394 0.4371 0.7155; neighbours 6 O at 1.76–2.18 Å
O ×4 at 0.9945 0.1820 0.3058; neighbours 1 W at 1.76 Å, 4 Rb at 2.92–2.98 Å
O ×4 at 0.0054 0.9209 0.0888; neighbours 2 W at 1.86–2.14 Å, 2 Rb at 2.76–2.78 Å
O ×2 at 0.0000 0.5000 0.0000; neighbours 2 W at 1.94 Å, 4 Rb at 3.24–3.31 Å
O ×4 at 0.4895 0.4462 0.7226; neighbours 2 W at 1.78–2.18 Å, 3 Rb at 3.15–3.71 Å
Volume 166.3 Å³ per formula unit, formation energy -594 kcal/mol

Rb5W8O30
Space group P1 (No. 1), 86 atoms in the conventional cell
Cell: a = 7.215 Å, b = 10.178 Å, c = 19.127 Å, α = 75.13 °, β = 80.32 °, γ = 89.27 °
Rb: neighbours 10 to 14 O at 2.72–3.73 Å
W: neighbours 6 O at 1.70–2.43 Å
O: neighbours 1 to 2 W at 1.70–2.43 Å, 1 to 3 Rb at 2.72–3.73 Å, 0 to 1 O at 1.32–1.51 Å
Volume 668.7 Å³ per formula unit, formation energy -1968 kcal/mol

RbW4O12
Space group P-1 (No. 2), 51 atoms in the conventional cell
Cell: a = 7.427 Å, b = 10.569 Å, c = 10.577 Å, α = 90.82 °, β = 110.55 °, γ = 110.53 °
Rb ×1 at 0.0000 0.5000 0.5000; neighbours 18 O at 3.26–3.71 Å
Rb ×2 at 0.9995 0.2255 0.7876; neighbours 15 O at 3.03–3.70 Å
W ×2 at 0.4842 0.3589 0.6095; neighbours 6 O at 1.81–2.05 Å
W ×2 at 0.4853 0.8598 0.1086; neighbours 6 O at 1.81–2.04 Å
W ×2 at 0.5151 0.6171 0.8665; neighbours 6 O at 1.81–2.04 Å
W ×2 at 0.5157 0.1170 0.3668; neighbours 6 O at 1.81–2.04 Å
W ×2 at 0.0002 0.6104 0.8601; neighbours 6 O at 1.82–2.03 Å
W ×2 at 0.0000 0.1102 0.3602; neighbours 6 O at 1.81–2.04 Å
O ×2 at 0.7900 0.6589 0.9101; neighbours 2 W at 1.81–2.03 Å, 1 Rb at 3.03 Å
O ×2 at 0.7919 0.1618 0.4115; neighbours 2 W at 1.81–2.04 Å, 2 Rb at 3.32–3.68 Å
O ×2 at 0.7878 0.4764 0.7261; neighbours 2 W at 1.82–2.05 Å, 2 Rb at 3.26–3.49 Å
O ×2 at 0.7868 0.9759 0.2279; neighbours 2 W at 1.81–2.04 Å, 1 Rb at 3.10 Å
O ×2 at 0.4225 0.4781 0.7272; neighbours 2 W at 1.82–2.03 Å, 2 Rb at 3.30–3.60 Å
O ×2 at 0.4259 0.9778 0.2293; neighbours 2 W at 1.82–2.03 Å, 1 Rb at 3.08 Å
O ×2 at 0.2117 0.5817 0.8319; neighbours 2 W at 1.82–2.04 Å, 2 Rb at 3.26–3.49 Å
O ×2 at 0.2138 0.0833 0.3348; neighbours 2 W at 1.81–2.04 Å, 1 Rb at 3.11 Å
O ×2 at 0.5748 0.7647 0.0162; neighbours 2 W at 1.82–2.02 Å, 1 Rb at 3.08 Å
O ×2 at 0.5770 0.2666 0.5167; neighbours 2 W at 1.82–2.03 Å, 2 Rb at 3.31–3.59 Å
O ×2 at 0.2098 0.7641 0.0152; neighbours 2 W at 1.81–2.03 Å, 1 Rb at 3.03 Å
O ×2 at 0.2085 0.2658 0.5154; neighbours 2 W at 1.81–2.04 Å, 2 Rb at 3.33–3.69 Å
O ×2 at 0.0005 0.7494 0.7493; neighbours 2 W at 1.89 Å, 1 Rb at 3.70 Å
O ×1 at 0.5000 0.5000 0.5000; neighbours 2 W at 1.90 Å, 2 Rb at 3.71 Å
O ×1 at 0.5000 0.0000 0.0000; neighbours 2 W at 1.88 Å
O ×2 at 0.4985 0.7495 0.7494; neighbours 2 W at 1.89 Å, 1 Rb at 3.70 Å
O ×1 at 0.0000 0.5000 0.0000; neighbours 2 W at 1.90 Å, 2 Rb at 3.64 Å
O ×1 at 0.0000 0.0000 0.5000; neighbours 2 W at 1.90 Å
O ×2 at 0.4996 0.7497 0.2500; neighbours 2 W at 1.89–1.90 Å, 1 Rb at 3.69 Å
O ×1 at 0.5000 0.0000 0.5000; neighbours 2 W at 1.89 Å
O ×1 at 0.5000 0.5000 0.0000; neighbours 2 W at 1.90 Å, 2 Rb at 3.70 Å
Volume 239.7 Å³ per formula unit, formation energy -886 kcal/mol